## Relaxed crystal structures (calculated, ±1.2 kcal/mol per atom)

### NaInH8N2F6
Space group Fm-3m (No. 225), 72 atoms in the conventional cell
Cell: a = 8.533 Å
Na ×4 at 0.0000 0.5000 0.5000
In ×4 at 0.0000 0.0000 0.5000
H ×32 at 0.8190 0.8190 0.1810
N ×8 at 0.7500 0.7500 0.2500
F ×24 at 0.0000 0.0000 0.2577
Volume 155.3 Å³ per formula unit, formation energy -655 kcal/mol

### ZnInH14O7F5
Space group P-1 (No. 2), 56 atoms in the conventional cell
Cell: a = 6.597 Å, b = 8.949 Å, c = 8.967 Å, α = 103.16 °, β = 98.08 °, γ = 96.42 °
Zn ×1 at 0.5000 0.5000 0.0000
Zn ×1 at 0.5000 0.0000 0.5000
In ×1 at 0.0000 0.5000 0.5000
In ×1 at 0.0000 0.0000 0.0000
H ×2 at 0.5577 0.5393 0.3143
H ×2 at 0.3202 0.5228 0.2541
H ×2 at 0.2462 0.0617 0.6998
H ×2 at 0.4503 0.1733 0.7764
H ×2 at 0.4741 0.2029 0.0207
H ×2 at 0.6997 0.2517 0.9901
H ×2 at 0.8999 0.5582 0.1598
H ×2 at 0.1048 0.3520 0.9689
H ×2 at 0.8854 0.0619 0.6642
H ×2 at 0.1623 0.7759 0.3601
H ×2 at 0.6119 0.8558 0.7281
H ×2 at 0.6260 0.7416 0.5683
H ×2 at 0.1105 0.7947 0.6991
H ×2 at 0.3113 0.7384 0.6426
O ×2 at 0.3684 0.1163 0.6757
O ×2 at 0.2036 0.8876 0.3985
O ×2 at 0.5465 0.8197 0.6178
O ×2 at 0.5543 0.2664 0.9674
O ×2 at 0.4500 0.4969 0.2232
O ×2 at 0.1884 0.4276 0.9305
O ×2 at 0.1747 0.7019 0.6646
F ×2 at 0.7387 0.6015 0.4783
F ×2 at 0.0979 0.5800 0.3182
F ×2 at 0.9393 0.2200 0.0055
F ×2 at 0.3080 0.0873 0.0856
F ×2 at 0.0449 0.9683 0.7681
Volume 252.3 Å³ per formula unit, formation energy -990 kcal/mol

### SrIrH4O2F6
Space group P2_1/c (No. 14), 56 atoms in the conventional cell
Cell: a = 5.993 Å, b = 9.726 Å, c = 11.782 Å, β = 110.45 °
Sr ×4 at 0.2744 0.3182 0.9497
H ×4 at 0.8287 0.1503 0.9467
H ×4 at 0.8099 0.3530 0.0726
H ×4 at 0.7201 0.4012 0.1748
H ×4 at 0.9784 0.1452 0.0838
Ir ×4 at 0.3619 0.9628 0.7702
O ×4 at 0.9423 0.2022 0.0125
O ×4 at 0.6991 0.4155 0.0899
F ×4 at 0.0750 0.8493 0.7335
F ×4 at 0.2107 0.0908 0.8440
F ×4 at 0.6537 0.0708 0.8105
F ×4 at 0.5082 0.8369 0.6911
F ×4 at 0.2179 0.0566 0.6177
F ×4 at 0.5002 0.8659 0.9197
Volume 160.8 Å³ per formula unit, formation energy -636 kcal/mol

### KHF2
Space group I4/mcm (No. 140), 16 atoms in the conventional cell
Cell: a = 5.584 Å, c = 6.681 Å
K ×4 at 0.0000 0.0000 0.2500
H ×4 at 0.0000 0.5000 0.5000
F ×8 at 0.3567 0.8567 0.0000
Volume 52.1 Å³ per formula unit, formation energy -225 kcal/mol
Same arrangement of atoms: RbHF2, CsHF2

### K2MnH2P2O8F2
Space group P2_1/c (No. 14), 34 atoms in the conventional cell
Cell: a = 4.446 Å, b = 5.852 Å, c = 16.128 Å, β = 98.83 °
K ×4 at 0.2430 0.7434 0.7111
Mn ×2 at 0.5000 0.0000 0.5000
P ×4 at 0.0514 0.2627 0.1059
H ×4 at 0.8094 0.5448 0.5463
O ×4 at 0.8065 0.4515 0.0929
O ×4 at 0.2553 0.2641 0.0366
O ×4 at 0.7811 0.7199 0.8066
O ×4 at 0.8886 0.0230 0.1007
F ×4 at 0.6538 0.2859 0.9400
Volume 207.4 Å³ per formula unit, formation energy -889 kcal/mol

### K2MoHO3F4
Space group P2_1/c (No. 14), 44 atoms in the conventional cell
Cell: a = 6.223 Å, b = 6.209 Å, c = 17.825 Å, β = 93.72 °
K ×4 at 0.2462 0.8086 0.7483
K ×4 at 0.2904 0.3200 0.8890
Mo ×4 at 0.2254 0.3106 0.6285
H ×4 at 0.2701 0.8047 0.5072
O ×4 at 0.0668 0.9121 0.8873
O ×4 at 0.0854 0.9133 0.1191
O ×4 at 0.2890 0.2731 0.5392
F ×4 at 0.1861 0.3243 0.7416
F ×4 at 0.4528 0.1055 0.6656
F ×4 at 0.0582 0.0466 0.6354
F ×4 at 0.5377 0.0120 0.8443
Volume 171.8 Å³ per formula unit, formation energy -495 kcal/mol